Polymorphs of Cr7Mo3Ni20 (calculated, machine-learned potential, ±5 kcal/mol)

1) P1, 339.0 Å³ per formula unit, relative energy 0.0 kcal/mol; a = 6.182 Å, b = 11.548 Å, c = 15.168 Å, α = 69.9 °, β = 89.1 °, γ = 89.2 °
   Cr: 10 Ni at 2.45–2.58 Å, 0 to 3 Mo at 2.49–3.64 Å, 0 to 2 Cr at 2.44–2.53 Å
   Ni: 7 Ni at 2.45–2.59 Å, 1 to 5 Cr at 2.45–2.58 Å, 0 to 4 Mo at 2.50–3.47 Å
   Mo: 2 to 4 Cr at 2.49–3.64 Å, 10 to 11 Ni at 2.50–3.47 Å, 0 to 2 Mo at 2.57–3.63 Å
2) P1, 339.0 Å³ per formula unit, relative energy 0.4 kcal/mol; a = 6.183 Å, b = 6.183 Å, c = 18.831 Å, α = 90.1 °, β = 96.3 °, γ = 108.5 °
   Cr: 10 Ni at 2.45–2.57 Å, 0 to 2 Cr at 2.46–2.51 Å, 0 to 4 Mo at 2.46–3.62 Å
   Ni: 1 to 5 Cr at 2.45–2.57 Å, 7 Ni at 2.46–2.61 Å, 0 to 4 Mo at 2.50–2.60 Å
   Mo: 10 Ni at 2.50–2.60 Å, 1 to 4 Cr at 2.46–3.62 Å, 0 to 3 Mo at 2.55–3.61 Å


Polymorphs of Cr8O21 (±4 kcal/mol)

a) P-1, 419.7 Å³ per formula unit, energy above the lowest 117.9 kcal/mol
   Cr: 4 to 6 O at 1.56–1.96 Å, 0 to 1 Cr at 2.44 Å
   O: 1 to 3 Cr at 1.56–1.96 Å, 0 to 1 O at 1.40 Å
b) P-1, 398.1 Å³ per formula unit, energy above the lowest 0.0 kcal/mol
   Cr: 4 to 6 O at 1.57–1.96 Å
   O: 1 to 3 Cr at 1.57–1.96 Å
c) P-1, 393.5 Å³ per formula unit, energy above the lowest 115.3 kcal/mol
   Cr: 4 to 6 O at 1.58–2.55 Å
   O: 1 to 3 Cr at 1.58–2.55 Å, 0 to 1 O at 1.45 Å


Polymorphs of CrAs (±0.3 kcal/mol)

A) P6_3/mmc, 32.3 Å³ per formula unit, energy above the lowest 1.4 kcal/mol; a = 3.676 Å, c = 5.519 Å
   Cr (0.000, 0.000, 0.000): 6 As at 2.53 Å, 2 Cr at 2.76 Å
   As (0.333, 0.667, 0.250): 6 Cr at 2.53 Å
B) Pnma, 30.7 Å³ per formula unit, energy above the lowest 0.0 kcal/mol; a = 5.612 Å, b = 3.559 Å, c = 6.155 Å
   Cr (0.007, 0.250, 0.795): 6 As at 2.45–2.56 Å, 4 Cr at 2.86–3.09 Å
   As (0.204, 0.250, 0.419): 6 Cr at 2.45–2.56 Å


Polymorphs of CrAuO2 (±0.6 kcal/mol)

a) P6_3/mmc, 47.0 Å³ per formula unit, energy above the lowest 0.0 kcal/mol
   Cr: 6 O at 1.99 Å
   Au: 2 O at 2.06 Å
   O: 3 Cr at 1.99 Å, 1 Au at 2.06 Å
b) R-3m, 47.0 Å³ per formula unit, energy above the lowest 0.0 kcal/mol
   Cr: 6 O at 1.99 Å
   Au: 2 O at 2.06 Å
   O: 3 Cr at 1.99 Å, 1 Au at 2.06 Å


Polymorphs of CrBiO5 (±7 meV/atom)

1) P1, 104.9 Å³ per formula unit, relative energy 38 meV/atom; a = 4.213 Å, b = 8.005 Å, c = 12.766 Å, α = 89.9 °, β = 89.8 °, γ = 77.0 °
   Cr: 4 O at 1.61–1.72 Å
   Bi: 7 O at 2.13–2.65 Å
   O: 0 to 1 Cr at 1.61–1.72 Å, 1 to 2 Bi at 2.13–2.65 Å, 0 to 1 O at 1.46 Å

2) Pbca, 98.3 Å³ per formula unit, relative energy 0 meV/atom; a = 7.377 Å, b = 11.079 Å, c = 9.621 Å
   Cr: 4 O at 1.60–1.71 Å
   Bi: 9 O at 2.19–2.85 Å
   O: 0 to 1 Cr at 1.60–1.71 Å, 1 to 2 Bi at 2.19–2.85 Å, 0 to 1 O at 1.56 Å

3) P2_1/c, 95.6 Å³ per formula unit, relative energy 10 meV/atom; a = 5.703 Å, b = 9.431 Å, c = 7.132 Å, β = 94.5 °
   Cr: 4 O at 1.58–1.76 Å
   Bi: 8 O at 2.18–2.89 Å
   O: 0 to 1 Cr at 1.58–1.76 Å, 0 to 2 Bi at 2.18–2.89 Å, 0 to 1 O at 1.54 Å


Polymorphs of CrBr2

A) P4_2/mnm, 82.4 Å³ per formula unit, energy above the lowest 30 meV/atom
   Cr: 6 Br at 2.53–3.00 Å
   Br: 3 Cr at 2.53–3.00 Å
B) C2/m, 79.3 Å³ per formula unit, energy above the lowest 0 meV/atom
   Cr: 6 Br at 2.54–2.97 Å
   Br: 3 Cr at 2.54–2.97 Å